# Mixtures of solids and their lowest-energy products at 0 K (calculated)

Ac2O3 + PtO2: no products of lower energy found

RbBr + 2 SrBr2 ⟶ RbSr2Br5
Formation energies (eV): RbBr -4.027; SrBr2 -7.359; RbSr2Br5 -18.974.
ΔE = 1×(-18.974) − 1×(-4.027) − 2×(-7.359) ≈ -0.23 ± 0.06 eV

PI3 + LaI3: no products of lower energy found

4 UF6 + 3 Pd ⟶ 3 PdF2 + 2 U2F9
Formation energies (eV): UF6 -23.162; Pd 0.000; PdF2 -3.736; U2F9 -41.918.
ΔE = 3×(-3.736) + 2×(-41.918) − 4×(-23.162) − 3×(0.000) ≈ -2.40 ± 0.6 eV

IrI3 + ZrI4: no products of lower energy found

Rh2S3 + MgS: no products of lower energy found

IrF3 + V ⟶ Ir + VF3
Formation energies (eV): IrF3 -5.64; V 0.00; Ir 0.00; VF3 -12.67.
ΔE = 1×(0.00) + 1×(-12.67) − 1×(-5.64) − 1×(0.00) = -7.03 ± 0.1 eV

GeBr4 + Tc: no products of lower energy found

3 PtI2 + 2 La ⟶ 3 Pt + 2 LaI3
Formation energies (eV): PtI2 -0.35; La 0.00; Pt 0.00; LaI3 -6.98.
ΔE = 3×(0.00) + 2×(-6.98) − 3×(-0.35) − 2×(0.00) = -12.91 ± 0.2 eV

ThBr4 + Co: no products of lower energy found


Ac2O3 + NiO: no products of lower energy found
CsCl + SbCl5 → CsSbCl6   -1.05 ± 0.06 eV
In2Se3 + 3 Ca → 2 In + 3 CaSe   -10.59 ± 0.3 eV
3 PtS + 8 Bi → 3 PtBi2 + Bi2S3   -1.03 ± 0.5 eV
PbF2 + Re: no products of lower energy found
NH3 + LaN: no products of lower energy found
CdTe + Sn: no products of lower energy found
KI + Cs → K + CsI   -0.20 ± 0.06 eV


# AcZO3 in Pm-3m (No. 221): Z = Sc, V, Cr and Ni (±0.04 eV/atom)

compound  a (Å)  volume per formula unit (Å³)  Z–O distance (Å)  energy of formation (eV/atom)
AcScO3    4.078  67.8                          2.04              -3.837
AcVO3     3.946  61.4                          1.97              -3.263
AcCrO3    3.917  60.1                          1.96              -3.165
AcNiO3    3.867  57.8                          1.93              -2.491


# Mixtures of solids and their lowest-energy products at 0 K

Ac2O3 + Eu2O3: no products of lower energy found

2 NdCl3 + 3 Ba → 2 Nd + 3 BaCl2
Formation energies (kJ/mol): NdCl3 -1037.6; Ba 0.0; Nd 0.0; BaCl2 -865.1.
ΔE = 2×(0.0) + 3×(-865.1) − 2×(-1037.6) − 3×(0.0) ≈ -520 ± 20 kJ/mol

MoSe2 + Dy2Se3: no products of lower energy found

YCl3 + RhCl3: no products of lower energy found

GeF4 + 2 NaF → Na2GeF6
Formation energies (kJ/mol): GeF4 -1236.2; NaF -576.3; Na2GeF6 -2570.7.
ΔE = 1×(-2570.7) − 1×(-1236.2) − 2×(-576.3) ≈ -182 ± 6 kJ/mol

TiTe2 + 4 Na → Ti + 2 Na2Te
Formation energies (kJ/mol): TiTe2 -231.9; Na 0.0; Ti 0.0; Na2Te -321.5.
ΔE = 1×(0.0) + 2×(-321.5) − 1×(-231.9) − 4×(0.0) ≈ -411 ± 30 kJ/mol

Eu2S3 + 2 Cs → Cs2S + 2 EuS
Formation energies (kJ/mol): Eu2S3 -970.6; Cs 0.0; Cs2S -361.1; EuS -478.1.
ΔE = 1×(-361.1) + 2×(-478.1) − 1×(-970.6) − 2×(0.0) ≈ -347 ± 20 kJ/mol

B2S3 + PtS: no products of lower energy found


Ac2O3 + Ho2O3: no products of lower energy found

Fe2O3 + 3 Be → 2 Fe + 3 BeO
Formation energies (eV): Fe2O3 -8.6051; Be 0.0000; Fe 0.0000; BeO -6.3301.
ΔE = 2×(0.0000) + 3×(-6.3301) − 1×(-8.6051) − 3×(0.0000) ≈ -10.39 ± 0.16 eV

XeF6 + ReF7: no products of lower energy found

2 CoCl2 + Pa → 2 Co + PaCl4
Formation energies (eV): CoCl2 -3.254; Pa 0.000; Co 0.000; PaCl4 -11.098.
ΔE = 2×(0.000) + 1×(-11.098) − 2×(-3.254) − 1×(0.000) ≈ -4.59 ± 0.14 eV

3 CO2 + 4 Er → 3 C + 2 Er2O3
Formation energies (eV): CO2 -4.43; Er 0.00; C 0.00; Er2O3 -19.69.
ΔE = 3×(0.00) + 2×(-19.69) − 3×(-4.43) − 4×(0.00) = -26.09 ± 0.3 eV

HgI2 + GeI4: no products of lower energy found

YN + Ca: no products of lower energy found

4 TmBr3 + Th → ThBr4 + 4 TmBr2
Formation energies (eV): TmBr3 -8.069; Th 0.000; ThBr4 -9.809; TmBr2 -6.215.
ΔE = 1×(-9.809) + 4×(-6.215) − 4×(-8.069) − 1×(0.000) ≈ -2.39 ± 0.3 eV

ScCl3 + CCl3: no products of lower energy found

MnF2 + HfF4: no products of lower energy found


# Crystal structures of AcPm3 (±0.6 kcal/mol)

1) I4/mmm, 139.8 Å³ per formula unit, relative energy 0.3 kcal/mol; a = 5.194 Å, c = 10.367 Å
   Ac (0.500, 0.500, 0.500): 12 Pm at 3.67 Å, 4 Ac at 5.19 Å
   Pm (0.500, 0.000, 0.750): 4 Ac at 3.67 Å, 8 Pm at 3.67 Å
   Pm (0.000, 0.000, 0.500): 8 Pm at 3.67 Å, 4 Ac at 3.67 Å

2) P6_3/mmc, 141.5 Å³ per formula unit, relative energy 0.0 kcal/mol; a = 7.420 Å, c = 5.937 Å
   Ac (0.667, 0.333, 0.250): 12 Pm at 3.69–3.71 Å, 6 Ac at 5.21 Å
   Pm (0.325, 0.163, 0.750): 8 Pm at 3.62–3.80 Å, 4 Ac at 3.69–3.71 Å


# Crystal structures of Rb3Ac (±7 meV/atom)

a) P6_3/mmc, 280.7 Å³ per formula unit, relative energy 0 meV/atom; a = 9.217 Å, c = 7.628 Å
   Rb (0.340, 0.170, 0.750): 8 Rb at 4.52–4.69 Å, 4 Ac at 4.61 Å
   Ac (0.667, 0.333, 0.250): 12 Rb at 4.61 Å

b) I4/mmm, 277.5 Å³ per formula unit, relative energy 0 meV/atom; a = 6.359 Å, c = 13.727 Å
   Rb (0.000, 0.500, 0.250): 8 Rb at 4.50–4.68 Å, 4 Ac at 4.68 Å
   Rb (0.500, 0.500, 0.000): 4 Ac at 4.50 Å, 8 Rb at 4.68 Å
   Ac (0.500, 0.500, 0.500): 12 Rb at 4.50–4.68 Å


# Mixtures of solids and their lowest-energy products at 0 K

Ac2S3 + GeS2: no products of lower energy found

CdSe + Li2Se: no products of lower energy found

LaI3 + Cr: no products of lower energy found

2 Cs2O + 7 TcO2 ⟶ 3 Tc + 4 CsTcO4
Formation energies (kJ/mol): Cs2O -339.24; TcO2 -448.34; Tc 0.00; CsTcO4 -1012.52.
ΔE = 3×(0.00) + 4×(-1012.52) − 2×(-339.24) − 7×(-448.34) ≈ -233 ± 50 kJ/mol


Ac2S3 + Rh: no products of lower energy found
BeCl2 + TbCl3: no products of lower energy found
V2O5 + 2 Cd → CdO + CdV2O4   -47 ± 4 kcal/mol


Ac2S3 + CeS2: no products of lower energy found
BCl3 + Ho ⟶ B + HoCl3   -125 ± 2 kcal/mol
2 SbF5 + MnF2 ⟶ MnSb2F12   -28 ± 3 kcal/mol